# Crystal structures (calculated, from a machine-learned potential, ±0.07 eV per atom)

### Ta5As4
Space group I4/m (No. 87), 18 atoms in the conventional cell
Cell: a = 9.791 Å, c = 3.420 Å
Ta ×8; neighbours 5 As at 2.61–2.67 Å, 8 Ta at 2.87–3.42 Å
Ta ×2; neighbours 4 As at 2.83 Å, 10 Ta at 2.87–3.42 Å
As ×8; neighbours 6 Ta at 2.61–2.83 Å
Volume 163.9 Å³ per formula unit, formation energy -5.67 eV per formula unit

### Mn7F18
Space group P1 (No. 1), 25 atoms in the conventional cell
Cell: a = 7.135 Å, b = 7.381 Å, c = 7.865 Å, α = 93.08 °, β = 93.87 °, γ = 116.00 °
Mn ×1; neighbours 6 F at 1.98–2.16 Å
Mn ×1; neighbours 6 F at 1.82–2.19 Å
Mn ×1; neighbours 6 F at 1.83–2.13 Å
Mn ×1; neighbours 6 F at 2.04–2.26 Å
Mn ×1; neighbours 6 F at 1.97–2.22 Å
Mn ×1; neighbours 6 F at 1.82–2.24 Å
Mn ×1; neighbours 6 F at 1.82–2.10 Å
F ×1; neighbours 2 Mn at 1.82–2.14 Å
F ×1; neighbours 2 Mn at 1.83–2.06 Å
F ×1; neighbours 2 Mn at 1.84–2.05 Å
F ×1; neighbours 3 Mn at 1.98–2.19 Å
F ×1; neighbours 2 Mn at 1.97 Å
F ×1; neighbours 3 Mn at 2.08–2.14 Å
F ×1; neighbours 2 Mn at 1.83–2.10 Å
F ×1; neighbours 2 Mn at 1.83–2.11 Å
F ×1; neighbours 3 Mn at 1.95–2.17 Å
F ×1; neighbours 3 Mn at 1.88–2.24 Å
F ×1; neighbours 2 Mn at 1.82–2.11 Å
F ×1; neighbours 2 Mn at 1.82–2.15 Å
F ×1; neighbours 3 Mn at 1.89–2.26 Å
F ×1; neighbours 2 Mn at 1.85–2.04 Å
F ×1; neighbours 3 Mn at 2.04–2.16 Å
F ×1; neighbours 2 Mn at 1.88–1.91 Å
F ×1; neighbours 2 Mn at 1.82–2.07 Å
F ×1; neighbours 2 Mn at 1.84–2.06 Å
Volume 369.8 Å³ per formula unit, formation energy -69.11 eV per formula unit

### MgZn4V8O16
Space group P1 (No. 1), 29 atoms in the conventional cell
Cell: a = 2.941 Å, b = 9.655 Å, c = 10.457 Å, α = 89.98 °, β = 87.54 °, γ = 89.68 °
Mg ×1; neighbours 4 O at 1.90–1.98 Å
V ×1; neighbours 6 O at 2.01–2.09 Å
V ×1; neighbours 6 O at 2.00–2.12 Å
V ×1; neighbours 6 O at 1.97–2.08 Å, 1 V at 2.75 Å
V ×1; neighbours 6 O at 1.99–2.14 Å
V ×1; neighbours 6 O at 1.98–2.09 Å, 1 V at 2.75 Å
V ×1; neighbours 6 O at 1.99–2.16 Å
V ×1; neighbours 6 O at 1.96–2.36 Å, 1 V at 2.75 Å
V ×1; neighbours 6 O at 1.96–2.36 Å, 1 V at 2.75 Å
Zn ×1; neighbours 2 O at 1.98 Å
Zn ×1; neighbours 5 O at 2.03–2.35 Å
Zn ×1; neighbours 3 O at 1.90 Å
Zn ×1; neighbours 4 O at 2.07 Å
O ×1; neighbours 1 Zn at 1.90 Å, 3 V at 1.99–2.04 Å
O ×1; neighbours 3 V at 1.97–2.08 Å, 1 Zn at 2.08 Å
O ×1; neighbours 4 V at 2.01–2.16 Å
O ×1; neighbours 1 Mg at 1.91 Å, 3 V at 1.96–2.00 Å
O ×1; neighbours 1 Mg at 1.90 Å, 3 V at 1.96–1.99 Å
O ×1; neighbours 2 V at 2.00 Å, 2 Zn at 2.03–2.05 Å
O ×1; neighbours 3 V at 1.98–2.12 Å, 1 Zn at 2.07 Å
O ×1; neighbours 2 V at 1.97 Å, 2 Zn at 2.07 Å
O ×1; neighbours 4 V at 2.03–2.14 Å
O ×1; neighbours 4 V at 1.99–2.04 Å
O ×1; neighbours 1 Zn at 1.90 Å, 3 V at 2.01–2.04 Å
O ×1; neighbours 1 Zn at 1.91 Å, 2 Mg at 1.98 Å, 2 V at 2.36 Å
O ×1; neighbours 2 Zn at 1.98 Å, 2 V at 2.03–2.07 Å
O ×1; neighbours 4 V at 1.99–2.03 Å
O ×1; neighbours 3 V at 1.98–2.11 Å, 1 Zn at 2.07 Å
O ×1; neighbours 3 V at 2.00–2.09 Å, 2 Zn at 2.13–2.35 Å
Volume 296.7 Å³ per formula unit, formation energy -63.04 eV per formula unit

### BaCo2GdO5
Space group P4mm (No. 99), 9 atoms in the conventional cell
Cell: a = 3.902 Å, c = 7.469 Å
Ba ×1; neighbours 12 O at 2.76–3.07 Å
Gd ×1; neighbours 8 O at 2.40–2.43 Å
Co ×1; neighbours 5 O at 1.98 Å
Co ×1; neighbours 5 O at 1.86–2.00 Å
O ×1; neighbours 2 Co at 1.86–1.98 Å, 4 Ba at 2.76 Å
O ×2; neighbours 2 Co at 1.98 Å, 2 Gd at 2.43 Å, 2 Ba at 2.98 Å
O ×2; neighbours 2 Co at 2.00 Å, 2 Gd at 2.40 Å, 2 Ba at 3.07 Å
Volume 113.7 Å³ per formula unit, formation energy -21.35 eV per formula unit

### ThUSb4
Space group P4mm (No. 99), 6 atoms in the conventional cell
Cell: a = 4.295 Å, c = 8.996 Å
Th ×1; neighbours 9 Sb at 3.17–3.32 Å, 4 Th at 4.30 Å
U ×1; neighbours 9 Sb at 3.13–3.24 Å, 4 U at 4.30 Å
Sb ×2; neighbours 4 Sb at 3.04 Å, 2 U at 3.24 Å, 2 Th at 3.32 Å
Sb ×1; neighbours 4 U at 3.13 Å, 1 Th at 3.30 Å
Sb ×1; neighbours 1 U at 3.14 Å, 4 Th at 3.17 Å
Volume 166.0 Å³ per formula unit, formation energy -4.64 eV per formula unit

### Li2CrVO4
Space group C2/m (No. 12), 16 atoms in the conventional cell
Cell: a = 9.706 Å, b = 2.895 Å, c = 5.042 Å, β = 99.60 °
Li ×4; neighbours 6 O at 2.08–2.18 Å
V ×2; neighbours 6 O at 2.00–2.02 Å
Cr ×2; neighbours 6 O at 1.99 Å
O ×4; neighbours 1 Cr at 2.00 Å, 2 V at 2.00 Å, 3 Li at 2.11–2.18 Å
O ×4; neighbours 2 Cr at 1.99 Å, 1 V at 2.02 Å, 3 Li at 2.08–2.12 Å
Volume 69.9 Å³ per formula unit, formation energy -19.70 eV per formula unit

### Ho5Si3
Space group P6_3/mcm (No. 193), 16 atoms in the conventional cell
Cell: a = 8.333 Å, c = 6.241 Å
Ho ×6; neighbours 5 Si at 2.87–3.36 Å, 10 Ho at 3.54–3.73 Å
Ho ×4; neighbours 6 Si at 3.00 Å, 8 Ho at 3.12–3.57 Å
Si ×6; neighbours 9 Ho at 2.87–3.36 Å
Volume 187.7 Å³ per formula unit, formation energy -6.11 eV per formula unit

### Mn2FeC14O14
Space group C2/m (No. 12), 124 atoms in the conventional cell
Cell: a = 11.587 Å, b = 14.241 Å, c = 11.415 Å, β = 97.53 °
Mn ×4; neighbours 5 C at 1.80–1.86 Å, 1 Fe at 2.82 Å
Mn ×4; neighbours 5 C at 1.81–1.86 Å, 1 Fe at 2.79 Å
Fe ×2; neighbours 4 C at 1.81 Å, 2 Mn at 2.82 Å
Fe ×2; neighbours 4 C at 1.80 Å, 2 Mn at 2.79 Å
C ×4; neighbours 1 O at 1.14 Å, 1 Fe at 1.81 Å
C ×4; neighbours 1 O at 1.14 Å, 1 Fe at 1.81 Å
C ×8; neighbours 1 O at 1.14 Å, 1 Mn at 1.85 Å
C ×4; neighbours 1 O at 1.15 Å, 1 Mn at 1.80 Å
C ×8; neighbours 1 O at 1.14 Å, 1 Mn at 1.86 Å
C ×4; neighbours 1 O at 1.14 Å, 1 Fe at 1.80 Å
C ×4; neighbours 1 O at 1.14 Å, 1 Fe at 1.80 Å
C ×4; neighbours 1 O at 1.14 Å, 1 Mn at 1.81 Å
C ×8; neighbours 1 O at 1.14 Å, 1 Mn at 1.85 Å
C ×8; neighbours 1 O at 1.14 Å, 1 Mn at 1.86 Å
O ×4; neighbours 1 C at 1.14 Å
O ×4; neighbours 1 C at 1.14 Å
O ×8; neighbours 1 C at 1.14 Å
O ×4; neighbours 1 C at 1.15 Å
O ×8; neighbours 1 C at 1.14 Å
O ×4; neighbours 1 C at 1.14 Å
O ×4; neighbours 1 C at 1.14 Å
O ×4; neighbours 1 C at 1.14 Å
O ×8; neighbours 1 C at 1.14 Å
O ×8; neighbours 1 C at 1.14 Å
Volume 466.8 Å³ per formula unit, formation energy -24.35 eV per formula unit

* * *

# Crystal structures (±1.2 kcal/mol per atom)

Na5Ni2C2P2O14
Space group P1 (No. 1), 75 atoms in the conventional cell
Cell: a = 5.028 Å, b = 8.719 Å, c = 19.771 Å, α = 89.83 °, β = 89.99 °, γ = 88.90 °
Na: neighbours 6 to 7 O at 2.26–2.83 Å
Ni: neighbours 6 O at 1.89–2.19 Å
P: neighbours 4 O at 1.52–1.57 Å
C: neighbours 3 O at 1.22–1.31 Å
O: neighbours 0 to 1 C at 1.22–1.31 Å, 2 to 4 Na at 2.26–2.83 Å, 0 to 1 Ni at 1.89–2.19 Å, 0 to 1 P at 1.52–1.57 Å
Volume 288.9 Å³ per formula unit, formation energy -1182 kcal/mol

---

Ba6YI15
Space group P2_1/c (No. 14), 88 atoms in the conventional cell
Cell: a = 15.327 Å, b = 13.831 Å, c = 19.095 Å, β = 108.88 °
Ba ×4 at 0.3904 0.2729 0.0995; neighbours 8 I at 3.33–3.75 Å
Ba ×4 at 0.3614 0.7644 0.0867; neighbours 8 I at 3.39–3.70 Å
Ba ×4 at 0.0104 0.1236 0.1007; neighbours 8 I at 3.41–4.13 Å
Ba ×4 at 0.9497 0.6427 0.0619; neighbours 8 I at 3.39–3.91 Å
Ba ×4 at 0.6153 0.5410 0.1634; neighbours 8 I at 3.35–3.93 Å
Ba ×4 at 0.6214 0.0129 0.1610; neighbours 8 I at 3.50–3.71 Å
Y ×4 at 0.1636 0.7657 0.2548; neighbours 6 I at 2.93–3.06 Å
I ×4 at 0.9116 0.4009 0.0461; neighbours 3 Ba at 3.39–4.13 Å
I ×4 at 0.3853 0.0187 0.1504; neighbours 4 Ba at 3.56–3.70 Å
I ×4 at 0.3876 0.5192 0.1561; neighbours 4 Ba at 3.46–3.62 Å
I ×4 at 0.8897 0.9177 0.0339; neighbours 3 Ba at 3.41–3.91 Å
I ×4 at 0.7336 0.6725 0.0739; neighbours 3 Ba at 3.33–3.42 Å
I ×4 at 0.7755 0.1666 0.0935; neighbours 1 Y at 3.06 Å, 3 Ba at 3.53–3.71 Å
I ×4 at 0.1430 0.8132 0.0953; neighbours 1 Y at 3.03 Å, 3 Ba at 3.47–3.82 Å
I ×4 at 0.1783 0.2950 0.1186; neighbours 3 Ba at 3.40–3.48 Å
I ×4 at 0.5860 0.7754 0.2097; neighbours 4 Ba at 3.43–3.54 Å
I ×4 at 0.1521 0.9838 0.2627; neighbours 1 Y at 3.03 Å, 2 Ba at 3.48–3.70 Å
I ×4 at 0.9664 0.7596 0.2360; neighbours 1 Y at 2.93 Å, 2 Ba at 3.56–3.63 Å
I ×4 at 0.5631 0.3840 0.0226; neighbours 4 Ba at 3.35–3.86 Å
I ×4 at 0.5141 0.8700 0.0040; neighbours 4 Ba at 3.44–3.55 Å
I ×4 at 0.6292 0.2680 0.2221; neighbours 1 Y at 3.06 Å, 4 Ba at 3.61–3.93 Å
I ×4 at 0.8484 0.0578 0.2928; neighbours 1 Y at 3.00 Å, 2 Ba at 3.62 Å
Volume 957.5 Å³ per formula unit, formation energy -989 kcal/mol

---

Ti6Os7Ga16
Space group Fm-3m (No. 225), 116 atoms in the conventional cell
Cell: a = 12.138 Å
Ti ×24 at 0.0000 0.5000 0.7881; neighbours 5 Os at 2.57–3.07 Å, 8 Ga at 2.66–2.91 Å, 4 Ti at 3.64 Å
Ga ×32 at 0.6487 0.1487 0.8513; neighbours 4 Os at 2.51–3.13 Å, 3 Ti at 2.66 Å, 3 Ga at 2.81 Å
Ga ×32 at 0.8772 0.3772 0.6228; neighbours 3 Os at 2.64 Å, 6 Ga at 2.81–2.98 Å, 3 Ti at 2.91 Å
Os ×4 at 0.0000 0.0000 0.5000; neighbours 6 Ti at 2.57 Å, 8 Ga at 3.13 Å
Os ×24 at 0.7500 0.2500 0.0000; neighbours 8 Ga at 2.51–2.64 Å, 4 Ti at 3.07 Å
Volume 447.1 Å³ per formula unit, formation energy -201 kcal/mol

---

Mn7CrO16
Space group P2/m (No. 10), 24 atoms in the conventional cell
Cell: a = 5.674 Å, b = 5.671 Å, c = 8.030 Å, β = 90.08 °
Mn ×1 at 0.5000 0.5000 0.0000; neighbours 6 O at 1.90 Å
Mn ×4 at 0.2502 0.2498 0.7493; neighbours 6 O at 1.90 Å
Mn ×1 at 0.5000 0.0000 0.5000; neighbours 6 O at 1.90 Å
Mn ×1 at 0.0000 0.0000 0.5000; neighbours 6 O at 1.90 Å
Cr ×1 at 0.0000 0.5000 0.0000; neighbours 6 O at 1.91 Å
O ×4 at 0.2507 0.7233 0.9854; neighbours 2 Mn at 1.90 Å, 1 Cr at 1.91 Å
O ×2 at 0.0284 0.5000 0.7619; neighbours 2 Mn at 1.90 Å, 1 Cr at 1.92 Å
O ×2 at 0.4731 0.5000 0.7637; neighbours 3 Mn at 1.90 Å
O ×2 at 0.0272 0.0000 0.7362; neighbours 3 Mn at 1.90 Å
O ×2 at 0.4736 0.0000 0.7360; neighbours 3 Mn at 1.90 Å
O ×4 at 0.2501 0.2230 0.5130; neighbours 3 Mn at 1.90 Å
Volume 258.4 Å³ per formula unit, formation energy -973 kcal/mol

---

NaNi3
Space group I4/mmm (No. 139), 8 atoms in the conventional cell
Cell: a = 3.748 Å, c = 7.202 Å
Na ×2 at 0.0000 0.0000 0.0000; neighbours 14 Ni at 2.60–3.60 Å, 4 Na at 3.75 Å
Ni ×4 at 0.5000 0.0000 0.7500; neighbours 4 Na at 2.60 Å, 8 Ni at 2.60–2.65 Å
Ni ×2 at 0.5000 0.5000 0.0000; neighbours 8 Ni at 2.60 Å, 6 Na at 2.65–3.60 Å
Volume 50.6 Å³ per formula unit, formation energy 50 kcal/mol

---

Fe4Al13
Space group C2/m (No. 12), 102 atoms in the conventional cell
Cell: a = 15.380 Å, b = 8.027 Å, c = 12.413 Å, β = 107.74 °
Al ×4 at 0.9342 0.0000 0.8265; neighbours 3 Fe at 2.44–2.63 Å, 7 Al at 2.53–2.89 Å
Al ×4 at 0.6766 0.0000 0.7194; neighbours 2 Fe at 2.35 Å, 4 Al at 2.93–2.96 Å
Al ×4 at 0.7623 0.0000 0.4667; neighbours 4 Fe at 2.43–3.22 Å, 10 Al at 2.71–2.94 Å
Al ×4 at 0.9261 0.0000 0.4199; neighbours 4 Fe at 2.52–2.63 Å, 7 Al at 2.52–2.75 Å
Al ×4 at 0.7590 0.0000 0.0378; neighbours 2 Fe at 2.41–2.43 Å, 10 Al at 2.68–2.86 Å
Al ×4 at 0.5211 0.0000 0.1704; neighbours 3 Fe at 2.45–2.56 Å, 7 Al at 2.55–2.86 Å
Al ×2 at 0.0000 0.5000 0.5000; neighbours 2 Fe at 2.45 Å, 8 Al at 2.69–2.79 Å
Al ×4 at 0.6952 0.0000 0.2280; neighbours 4 Fe at 2.48–2.71 Å, 7 Al at 2.55–2.83 Å
Al ×4 at 0.9135 0.0000 0.2120; neighbours 4 Fe at 2.48–2.84 Å, 7 Al at 2.53–2.68 Å
Al ×8 at 0.8146 0.2185 0.8889; neighbours 3 Fe at 2.48–2.72 Å, 8 Al at 2.66–2.86 Å
Al ×8 at 0.6319 0.2129 0.8903; neighbours 3 Fe at 2.46–2.77 Å, 9 Al at 2.62–2.96 Å
Al ×8 at 0.8214 0.2202 0.6653; neighbours 3 Fe at 2.46–2.69 Å, 8 Al at 2.64–2.94 Å
Al ×8 at 0.5081 0.2332 0.6695; neighbours 3 Fe at 2.43–2.56 Å, 7 Al at 2.67–2.88 Å
Al ×8 at 0.6369 0.2195 0.5219; neighbours 3 Fe at 2.44–2.81 Å, 8 Al at 2.64–2.93 Å
Al ×4 at 0.0000 0.2501 0.0000; neighbours 4 Fe at 2.47 Å, 8 Al at 2.78–2.89 Å
Fe ×4 at 0.9145 0.0000 0.6181; neighbours 11 Al at 2.46–2.84 Å
Fe ×4 at 0.5981 0.0000 0.3766; neighbours 10 Al at 2.43–2.71 Å
Fe ×4 at 0.9091 0.0000 0.0110; neighbours 10 Al at 2.43–2.77 Å, 1 Fe at 2.89 Å
Fe ×4 at 0.5975 0.0000 0.0139; neighbours 10 Al at 2.41–2.72 Å, 1 Fe at 2.91 Å
Fe ×8 at 0.6799 0.2923 0.7223; neighbours 10 Al at 2.35–3.22 Å, 1 Fe at 3.34 Å
Volume 243.3 Å³ per formula unit, formation energy -111 kcal/mol